## Relaxed crystal structures (computed, ±1.2 kcal/mol per atom)

KEu3
Space group Fm-3m (No. 225), 16 atoms in the conventional cell
Cell: a = 9.446 Å
K ×4 at 0.5000 0.5000 0.0000; neighbours 14 Eu at 4.09–4.72 Å
Eu ×8 at 0.7500 0.2500 0.7500; neighbours 10 Eu at 4.09–4.72 Å, 4 K at 4.09 Å
Eu ×4 at 0.5000 0.0000 0.0000; neighbours 8 Eu at 4.09 Å, 6 K at 4.72 Å
Volume 210.7 Å³ per formula unit, formation energy 14 kcal/mol
Same arrangement of atoms: Ba3Np, LiY3, CsEu3, V3Cr

---

MgSm2Cr2O8
Space group C2 (No. 5), 26 atoms in the conventional cell
Cell: a = 9.570 Å, b = 7.295 Å, c = 6.378 Å, β = 129.37 °
Sm ×4 at 0.7684 0.9820 0.8977; neighbours 8 O at 2.29–2.64 Å
Mg ×2 at 0.0000 0.7721 0.5000; neighbours 6 O at 1.98–2.26 Å
Cr ×4 at 0.7307 0.0113 0.3596; neighbours 4 O at 1.73–1.83 Å
O ×4 at 0.5726 0.4574 0.2983; neighbours 1 Cr at 1.80 Å, 1 Mg at 2.26 Å, 2 Sm at 2.37–2.51 Å
O ×4 at 0.7408 0.8128 0.1950; neighbours 1 Cr at 1.83 Å, 1 Mg at 1.98 Å, 2 Sm at 2.41–2.47 Å
O ×4 at 0.7600 0.1755 0.1952; neighbours 1 Cr at 1.73 Å, 2 Sm at 2.29–2.41 Å
O ×4 at 0.4458 0.0394 0.6303; neighbours 1 Cr at 1.74 Å, 1 Mg at 2.09 Å, 2 Sm at 2.44–2.64 Å
Volume 172.1 Å³ per formula unit, formation energy -839 kcal/mol

---

La3MoO7
Space group P2_12_12_1 (No. 19), 44 atoms in the conventional cell
Cell: a = 7.595 Å, b = 7.706 Å, c = 11.040 Å
La ×4 at 0.5268 0.9911 0.7543; neighbours 7 O at 2.42–2.81 Å
La ×4 at 0.3009 0.2558 0.4638; neighbours 8 O at 2.34–3.01 Å
La ×4 at 0.6887 0.7458 0.4800; neighbours 7 O at 2.32–2.59 Å
Mo ×4 at 0.4972 0.0018 0.2499; neighbours 6 O at 1.85–2.12 Å
O ×4 at 0.5104 0.2378 0.6183; neighbours 4 La at 2.34–2.43 Å
O ×4 at 0.5419 0.2529 0.8811; neighbours 4 La at 2.32–2.46 Å
O ×4 at 0.3018 0.9692 0.3679; neighbours 1 Mo at 1.99 Å, 3 La at 2.45–2.81 Å
O ×4 at 0.6732 0.0355 0.3713; neighbours 1 Mo at 1.91 Å, 3 La at 2.54–2.63 Å
O ×4 at 0.5727 0.7451 0.2596; neighbours 2 Mo at 1.95–2.06 Å, 2 La at 2.59–2.65 Å
O ×4 at 0.7896 0.9610 0.6287; neighbours 1 Mo at 2.12 Å, 3 La at 2.41–2.46 Å
O ×4 at 0.3700 0.9453 0.1120; neighbours 1 Mo at 1.85 Å, 3 La at 2.57–3.01 Å
Volume 161.5 Å³ per formula unit, formation energy -831 kcal/mol

---

Pr3Au3Sb4
Space group I-43d (No. 220), 40 atoms in the conventional cell
Cell: a = 9.959 Å
Pr ×12 at 0.8750 0.0000 0.2500; neighbours 4 Au at 3.05 Å, 8 Sb at 3.42–3.47 Å, 8 Pr at 4.66 Å
Sb ×16 at 0.1645 0.8355 0.3355; neighbours 3 Au at 2.79 Å, 6 Pr at 3.42–3.47 Å
Au ×12 at 0.3750 0.0000 0.2500; neighbours 4 Sb at 2.79 Å, 4 Pr at 3.05 Å
Volume 246.9 Å³ per formula unit, formation energy -233 kcal/mol
Same arrangement of atoms: U3Ni3Sb4, U3Pt3Sn4, Th3Co3Sb4, Ce3Pd3Bi4

---

KAlO3
Space group Pm-3m (No. 221), 5 atoms in the conventional cell
Cell: a = 3.816 Å
K ×1 at 0.0000 0.0000 0.0000; neighbours 12 O at 2.70 Å
Al ×1 at 0.5000 0.5000 0.5000; neighbours 6 O at 1.91 Å
O ×3 at 0.5000 0.5000 0.0000; neighbours 2 Al at 1.91 Å, 4 K at 2.70 Å
Volume 55.6 Å³ per formula unit, formation energy -210 kcal/mol
Same arrangement of atoms: CsPdCl3, RbHoO3, PmTiO3, KHoO3

---

Na2CuNdCl6
Space group Fm-3m (No. 225), 40 atoms in the conventional cell
Cell: a = 10.325 Å
Na ×8 at 0.2500 0.7500 0.7500
Nd ×4 at 0.0000 0.0000 0.5000; neighbours 6 Cl at 2.67 Å
Cu ×4 at 0.0000 0.0000 0.0000; neighbours 6 Cl at 2.49 Å
Cl ×24 at 0.7586 0.0000 0.0000; neighbours 1 Cu at 2.49 Å, 1 Nd at 2.67 Å
Volume 275.2 Å³ per formula unit, formation energy -427 kcal/mol
Same arrangement of atoms: Na2LiTbCl6